ZTi3V2P6O24, Z = Mn, Fe, Co and Ni, space group R3 (No. 146) (computed, ±3 kJ/mol per atom)

compound,a (Å),c (Å),volume per formula unit (Å³),Z–O distance (Å),formation energy (kJ/mol)
MnTi3V2P6O24,8.562,20.559,435.1,2.03,-9363
FeTi3V2P6O24,8.553,20.479,432.5,2.00,-9233
CoTi3V2P6O24,8.530,20.538,431.3,1.98,-9191
NiTi3V2P6O24,8.514,20.519,429.4,1.97,-9183

* * *

TTiP2O8, T = Mn, Fe, Co and Ni, space group R3 (No. 146) (±0.03 eV per atom)

compound  a (Å)  c (Å)   formation energy (eV per formula unit)
MnTiP2O8  8.563  20.849  -32.45
FeTiP2O8  8.561  20.414  -30.90
CoTiP2O8  8.521  20.413  -30.45
NiTiP2O8  8.495  20.242  -30.25

* * *

AV3P6O24, A = Cr, Fe, Co and Cu, space group R3 (No. 146) (±3 kJ/mol per atom)

- CrV3P6O24: a 8.254 Å, c 21.257 Å, volume per formula unit 418.1 Å³, A–O distance 1.94 Å, formation energy from the elements -7683 kJ/mol
- FeV3P6O24: a 8.275 Å, c 21.287 Å, volume per formula unit 420.8 Å³, A–O distance 1.96 Å, formation energy from the elements -7522 kJ/mol
- CoV3P6O24: a 8.165 Å, c 21.200 Å, volume per formula unit 408.0 Å³, A–O distance 1.87 Å, formation energy from the elements -7331 kJ/mol
- CuV3P6O24: a 8.202 Å, c 21.262 Å, volume per formula unit 413.0 Å³, A–O distance 1.93 Å, formation energy from the elements -7113 kJ/mol

* * *

Y3ZAlS7, Z = Mn, Fe, Co and Ni, space group P6_3 (No. 173)

Y3MnAlS7: a 9.599 Å; c 6.115 Å; volume per formula unit 244.0 Å³; formation energy -2310 kJ/mol. Y3FeAlS7: a 9.544 Å; c 6.108 Å; volume per formula unit 240.9 Å³; formation energy -2194 kJ/mol. Y3CoAlS7: a 9.527 Å; c 6.093 Å; volume per formula unit 239.5 Å³; formation energy -2174 kJ/mol. Y3NiAlS7: a 9.493 Å; c 6.107 Å; volume per formula unit 238.3 Å³; formation energy -2187 kJ/mol.